# Crystal structures of CaGe2 (computed, from a machine-learned potential, ±7 meV/atom)

a) P6_3mc, 69.7 Å³ per formula unit, relative energy 11 meV/atom; a = 3.976 Å, c = 10.184 Å
   Ca (0.333, 0.667, 0.294): 7 Ge at 3.00–3.17 Å, 6 Ca at 3.98 Å
   Ge (0.333, 0.667, 0.604): 3 Ge at 2.53 Å, 4 Ca at 3.00–3.17 Å
   Ge (0.000, 0.000, 0.999): 3 Ge at 2.53 Å, 3 Ca at 3.11 Å

b) P-3m1, 68.7 Å³ per formula unit, relative energy 31 meV/atom; a = 3.992 Å, c = 4.975 Å
   Ca (0.000, 0.000, 0.000): 6 Ge at 3.03 Å, 6 Ca at 3.99 Å
   Ge (0.333, 0.667, 0.395): 3 Ge at 2.53 Å, 3 Ca at 3.03 Å

c) R-3m, 70.9 Å³ per formula unit, relative energy 0 meV/atom; a = 3.956 Å, c = 15.699 Å
   Ca (0.000, 0.000, 0.000): 8 Ge at 3.08–3.17 Å, 6 Ca at 3.96 Å
   Ge (0.667, 0.333, 0.131): 3 Ge at 2.54 Å, 4 Ca at 3.08–3.17 Å

d) R-3m, 69.7 Å³ per formula unit, relative energy 9 meV/atom; a = 3.978 Å, c = 30.504 Å
   Ca (0.667, 0.333, 0.252): 7 Ge at 3.02–3.16 Å, 6 Ca at 3.98 Å
   Ge (0.667, 0.333, 0.149): 3 Ge at 2.55 Å, 4 Ca at 3.08–3.16 Å
   Ge (0.333, 0.667, 0.316): 3 Ge at 2.52 Å, 3 Ca at 3.02 Å

# Ge chlorides (±3 kJ/mol per atom of the compound)

Ge3Cl8: Cl per Ge 2.67; formation energy per Ge -359 kJ/mol; formation energy per Cl -135 kJ/mol. GeCl4: Cl per Ge 4.00; formation energy per Ge -547 kJ/mol; formation energy per Cl -137 kJ/mol.

Ge3Cl8 + 2 Cl2 -> 3 GeCl4: -566 ± 30 kJ/mol, or -142 per Cl